## Relaxed crystal structures (calculated, ±0.03 eV per atom)

### Ca2WO5
Space group P2_1 (No. 4), 32 atoms in the conventional cell
Cell: a = 7.204 Å, b = 5.428 Å, c = 10.285 Å, β = 90.39 °
Ca ×2 at 0.9966 0.7807 0.7296; neighbours 9 O at 2.28–3.13 Å
Ca ×2 at 0.8430 0.2816 0.9220; neighbours 8 O at 2.31–3.10 Å
Ca ×2 at 0.6896 0.7757 0.4206; neighbours 7 O at 2.29–3.04 Å
Ca ×2 at 0.5019 0.2536 0.2353; neighbours 8 O at 2.28–3.14 Å
W ×2 at 0.8112 0.2704 0.5634; neighbours 6 O at 1.82–2.15 Å
W ×2 at 0.6823 0.7463 0.0632; neighbours 6 O at 1.79–2.24 Å
O ×2 at 0.9506 0.5459 0.4772; neighbours 2 W at 2.01–2.15 Å, 3 Ca at 2.33–2.91 Å
O ×2 at 0.9392 0.3517 0.7117; neighbours 1 W at 1.83 Å, 4 Ca at 2.31–3.13 Å
O ×2 at 0.8873 0.5374 0.1005; neighbours 1 W at 1.90 Å, 3 Ca at 2.32–2.38 Å
O ×2 at 0.7923 0.0308 0.1078; neighbours 1 W at 1.79 Å, 4 Ca at 2.38–2.97 Å
O ×2 at 0.7646 0.7245 0.8848; neighbours 1 W at 1.94 Å, 4 Ca at 2.28–3.10 Å
O ×2 at 0.7416 0.1928 0.3856; neighbours 1 W at 1.94 Å, 3 Ca at 2.28–2.33 Å
O ×2 at 0.7170 0.9761 0.6243; neighbours 1 W at 1.85 Å, 3 Ca at 2.37–2.51 Å
O ×2 at 0.6107 0.4688 0.5872; neighbours 1 W at 1.82 Å, 3 Ca at 2.40–2.53 Å
O ×2 at 0.5734 0.6702 0.2200; neighbours 1 W at 1.85 Å, 2 Ca at 2.29–2.32 Å
O ×2 at 0.5420 0.3953 0.0030; neighbours 2 W at 1.93–2.24 Å, 3 Ca at 2.41–3.14 Å
Volume 100.5 Å³ per formula unit, formation energy -23.64 eV per formula unit

---

### CaWO2
Space group C2/m (No. 12), 32 atoms in the conventional cell
Cell: a = 17.562 Å, b = 2.901 Å, c = 10.064 Å, β = 111.44 °
Ca ×4 at 0.1928 0.5000 0.7811; neighbours 5 O at 2.29–2.40 Å
Ca ×4 at 0.4725 0.5000 0.8064; neighbours 4 O at 2.31–2.45 Å
W ×4 at 0.3711 0.0000 0.9830; neighbours 4 O at 2.11–2.15 Å
W ×4 at 0.3003 0.5000 0.6002; neighbours 6 O at 2.07–2.13 Å, 2 W at 2.59 Å
O ×4 at 0.1641 0.0000 0.1801; neighbours 3 W at 2.07–2.11 Å, 2 Ca at 2.40–2.45 Å
O ×4 at 0.1089 0.5000 0.3649; neighbours 2 W at 2.09 Å, 2 Ca at 2.31 Å
O ×4 at 0.3863 0.5000 0.1485; neighbours 2 W at 2.15 Å, 3 Ca at 2.29–2.35 Å
O ×4 at 0.2152 0.0000 0.6173; neighbours 3 W at 2.10–2.13 Å, 2 Ca at 2.34 Å
Volume 59.7 Å³ per formula unit, formation energy -6.94 eV per formula unit

---

### CaW2O4
Space group Cm (No. 8), 28 atoms in the conventional cell
Cell: a = 10.407 Å, b = 6.931 Å, c = 5.627 Å, β = 121.26 °
Ca ×4 at 0.2522 0.2476 0.5022; neighbours 6 O at 2.24–2.38 Å
W ×2 at 0.0727 0.0000 0.8911; neighbours 4 O at 1.95–2.61 Å, 1 W at 2.40 Å
W ×2 at 0.4173 0.5000 0.0905; neighbours 4 O at 1.92–2.48 Å, 1 W at 2.40 Å
W ×2 at 0.0040 0.5000 0.0361; neighbours 6 O at 1.92–2.17 Å, 1 W at 2.51 Å
W ×2 at 0.4985 0.0000 0.4773; neighbours 6 O at 2.06–2.16 Å, 1 W at 2.51 Å
O ×2 at 0.2215 0.5000 0.2155; neighbours 2 W at 1.94–2.48 Å, 2 Ca at 2.29 Å
O ×4 at 0.9850 0.2654 0.2401; neighbours 3 W at 1.99–2.06 Å, 1 Ca at 2.38 Å
O ×2 at 0.2278 0.5000 0.7446; neighbours 2 W at 1.92–2.06 Å, 2 Ca at 2.31 Å
O ×4 at 0.0139 0.2840 0.7665; neighbours 3 W at 2.07–2.17 Å, 1 Ca at 2.34 Å
O ×2 at 0.2660 0.0000 0.2389; neighbours 2 W at 1.95–2.07 Å, 2 Ca at 2.32 Å
O ×2 at 0.2899 0.0000 0.7886; neighbours 2 W at 1.92–2.61 Å, 2 Ca at 2.24 Å
Volume 86.7 Å³ per formula unit, formation energy -12.80 eV per formula unit

---

### Ca2W3O8
Space group Cm (No. 8), 26 atoms in the conventional cell
Cell: a = 11.481 Å, b = 5.819 Å, c = 5.040 Å, β = 105.78 °
Ca ×2 at 0.7176 0.0000 0.6498; neighbours 6 O at 2.20–2.67 Å
Ca ×2 at 0.7738 0.5000 0.3224; neighbours 6 O at 2.24–2.47 Å
W ×2 at 0.5022 0.5000 0.5478; neighbours 6 O at 2.01–2.18 Å, 2 W at 2.56 Å
W ×4 at 0.5018 0.2687 0.9797; neighbours 6 O at 1.98–2.13 Å, 2 W at 2.56–2.69 Å
O ×2 at 0.9069 0.5000 0.0699; neighbours 2 W at 2.03 Å, 1 Ca at 2.24 Å
O ×2 at 0.5999 0.0000 0.9288; neighbours 2 W at 1.98 Å, 1 Ca at 2.20 Å
O ×2 at 0.8960 0.0000 0.1167; neighbours 3 W at 2.05–2.18 Å, 1 Ca at 2.67 Å
O ×2 at 0.6345 0.5000 0.9111; neighbours 3 W at 2.04–2.13 Å, 1 Ca at 2.25 Å
O ×4 at 0.5999 0.7233 0.3847; neighbours 2 W at 2.03–2.05 Å, 2 Ca at 2.29–2.47 Å
O ×4 at 0.8828 0.2306 0.6124; neighbours 2 W at 1.98–2.01 Å, 2 Ca at 2.27–2.37 Å
Volume 162.0 Å³ per formula unit, formation energy -32.58 eV per formula unit

---

### Ca2W9O13
Space group P1 (No. 1), 24 atoms in the conventional cell
Cell: a = 2.827 Å, b = 5.730 Å, c = 17.197 Å, α = 90.20 °, β = 90.35 °, γ = 104.17 °
Ca ×1 at 0.1655 0.3549 0.7541; neighbours 7 O at 2.18–2.44 Å
Ca ×1 at 0.8461 0.6599 0.2392; neighbours 9 O at 2.25–2.78 Å
W ×1 at 0.5357 0.0929 0.4883; neighbours 4 O at 2.05–2.09 Å, 3 W at 2.50–2.83 Å
W ×1 at 0.6687 0.3426 0.9600; neighbours 3 O at 2.10–2.19 Å, 5 W at 2.61–2.83 Å
W ×1 at 0.3297 0.6593 0.0410; neighbours 5 O at 2.05–2.19 Å, 5 W at 2.65–2.84 Å
W ×1 at 0.2282 0.5170 0.5705; neighbours 3 O at 2.04–2.17 Å, 5 W at 2.69–2.87 Å
W ×1 at 0.8029 0.5015 0.4296; neighbours 3 O at 2.05–2.31 Å, 5 W at 2.50–2.83 Å
W ×1 at 0.8762 0.7639 0.8938; neighbours 6 O at 1.98–2.26 Å, 3 W at 2.61–2.83 Å
W ×1 at 0.0990 0.1930 0.1083; neighbours 6 O at 1.97–2.33 Å, 3 W at 2.83–2.84 Å
W ×1 at 0.9068 0.8417 0.6700; neighbours 5 O at 2.02–2.27 Å, 4 W at 2.83–2.87 Å
W ×1 at 0.0965 0.1701 0.3293; neighbours 5 O at 2.01–2.13 Å, 3 W at 2.83 Å
O ×1 at 0.9518 0.9077 0.0087; neighbours 4 W at 2.05–2.33 Å
O ×1 at 0.8416 0.7036 0.7805; neighbours 2 W at 1.98–2.05 Å, 2 Ca at 2.44 Å
O ×1 at 0.1594 0.3031 0.2176; neighbours 2 W at 1.97–2.06 Å, 2 Ca at 2.45–2.48 Å
O ×1 at 0.2196 0.4511 0.8770; neighbours 4 W at 2.10–2.26 Å, 1 Ca at 2.18 Å
O ×1 at 0.7577 0.5092 0.1172; neighbours 4 W at 2.10–2.26 Å, 1 Ca at 2.25 Å
O ×1 at 0.5046 0.0230 0.8853; neighbours 3 W at 2.02–2.19 Å
O ×1 at 0.4709 0.9336 0.1327; neighbours 3 W at 2.06–2.19 Å, 2 Ca at 2.76–2.78 Å
O ×1 at 0.5185 0.0648 0.7129; neighbours 2 W at 2.02 Å, 2 Ca at 2.25 Å
O ×1 at 0.4870 0.9475 0.2872; neighbours 2 W at 2.01 Å, 2 Ca at 2.28 Å
O ×1 at 0.7241 0.4799 0.6565; neighbours 3 W at 2.02–2.08 Å, 2 Ca at 2.30 Å
O ×1 at 0.3007 0.5363 0.3419; neighbours 3 W at 2.05–2.11 Å, 2 Ca at 2.35–2.39 Å
O ×1 at 0.0533 0.1278 0.5765; neighbours 4 W at 2.08–2.27 Å
O ×1 at 0.9554 0.9157 0.4218; neighbours 4 W at 2.05–2.31 Å
Volume 270.1 Å³ per formula unit, formation energy -39.44 eV per formula unit

---

### CaW2O5
Space group P2/c (No. 13), 16 atoms in the conventional cell
Cell: a = 3.566 Å, b = 5.109 Å, c = 11.852 Å, β = 99.05 °
Ca ×2 at 0.5000 0.0636 0.7500; neighbours 8 O at 2.39–2.54 Å
W ×4 at 0.8888 0.5301 0.5920; neighbours 5 O at 1.80–2.16 Å, 1 W at 2.45 Å
O ×2 at 0.0000 0.6251 0.2500; neighbours 2 W at 2.01 Å, 2 Ca at 2.39 Å
O ×4 at 0.3821 0.3567 0.5765; neighbours 3 W at 1.99–2.16 Å, 1 Ca at 2.52 Å
O ×4 at 0.0907 0.8713 0.8693; neighbours 1 W at 1.80 Å, 2 Ca at 2.40–2.54 Å
Volume 106.6 Å³ per formula unit, formation energy -17.28 eV per formula unit

---

### CaW2O4
Space group P1 (No. 1), 42 atoms in the conventional cell
Cell: a = 5.698 Å, b = 5.993 Å, c = 15.675 Å, α = 82.04 °, β = 85.65 °, γ = 71.19 °
Ca ×1 at 0.9903 0.3318 0.9522; neighbours 7 O at 2.23–2.85 Å
Ca ×1 at 0.5087 0.0209 0.6229; neighbours 8 O at 2.26–2.74 Å
Ca ×1 at 0.1565 0.6845 0.6581; neighbours 7 O at 2.22–2.75 Å
Ca ×1 at 0.0950 0.7177 0.2838; neighbours 8 O at 2.23–2.96 Å
Ca ×1 at 0.6292 0.9838 0.9990; neighbours 6 O at 2.27–2.51 Å
Ca ×1 at 0.4512 0.9913 0.3772; neighbours 8 O at 2.10–3.11 Å
W ×1 at 0.4423 0.3592 0.8201; neighbours 4 O at 1.98–2.22 Å, 2 W at 2.42–2.62 Å
W ×1 at 0.4460 0.7909 0.8297; neighbours 6 O at 2.04–2.37 Å, 2 W at 2.52–2.62 Å
W ×1 at 0.9732 0.0561 0.4905; neighbours 6 O at 2.05–2.33 Å, 2 W at 2.64 Å
W ×1 at 0.9988 0.8030 0.8338; neighbours 6 O at 2.02–2.15 Å, 2 W at 2.52–2.87 Å
W ×1 at 0.9709 0.4957 0.4957; neighbours 6 O at 2.01–2.17 Å, 2 W at 2.57–2.64 Å
W ×1 at 0.7660 0.3369 0.3532; neighbours 6 O at 2.00–2.14 Å, 2 W at 2.64 Å
W ×1 at 0.8307 0.2669 0.7381; neighbours 6 O at 2.12–2.36 Å, 2 W at 2.42–2.87 Å
W ×1 at 0.6511 0.5467 0.1439; neighbours 4 O at 1.93–2.20 Å, 3 W at 2.51–2.62 Å
W ×1 at 0.5159 0.5106 0.4905; neighbours 6 O at 2.05–2.24 Å, 2 W at 2.57–2.64 Å
W ×1 at 0.5021 0.1890 0.1780; neighbours 6 O at 1.92–2.24 Å, 3 W at 2.53–2.86 Å
W ×1 at 0.0476 0.2101 0.1657; neighbours 6 O at 1.97–2.36 Å, 2 W at 2.51–2.57 Å
W ×1 at 0.2303 0.6070 0.0723; neighbours 3 O at 1.81–2.07 Å, 2 W at 2.62–2.86 Å
O ×1 at 0.7409 0.6958 0.9085; neighbours 2 W at 2.02–2.04 Å, 2 Ca at 2.23–2.29 Å
O ×1 at 0.7353 0.9390 0.7428; neighbours 3 W at 2.04–2.37 Å, 2 Ca at 2.27–2.75 Å
O ×1 at 0.8108 0.1462 0.8717; neighbours 3 W at 2.13–2.22 Å, 2 Ca at 2.28–2.41 Å
O ×1 at 0.3515 0.0976 0.8915; neighbours 2 W at 1.98–2.09 Å, 2 Ca at 2.28–2.31 Å
O ×1 at 0.2661 0.3968 0.5716; neighbours 2 W at 2.01–2.05 Å, 2 Ca at 2.24–2.30 Å
O ×1 at 0.5482 0.6009 0.7245; neighbours 3 W at 2.07–2.13 Å, 2 Ca at 2.41–2.74 Å
O ×1 at 0.1772 0.7138 0.4257; neighbours 3 W at 2.16–2.33 Å, 2 Ca at 2.30–2.63 Å
O ×1 at 0.0730 0.4737 0.7809; neighbours 3 W at 2.10–2.32 Å, 2 Ca at 2.26–2.76 Å
O ×1 at 0.2208 0.6921 0.9443; neighbours 3 W at 2.00–2.25 Å, 1 Ca at 2.85 Å
O ×1 at 0.3309 0.8561 0.5353; neighbours 2 W at 2.12–2.19 Å, 3 Ca at 2.26–2.61 Å
O ×1 at 0.8654 0.7882 0.5605; neighbours 2 W at 2.05 Å, 2 Ca at 2.22–2.30 Å
O ×1 at 0.1784 0.9851 0.7374; neighbours 3 W at 2.12–2.15 Å, 2 Ca at 2.36–2.54 Å
O ×1 at 0.7902 0.0776 0.2721; neighbours 3 W at 2.11–2.36 Å, 2 Ca at 2.29–2.58 Å
O ×1 at 0.1121 0.2832 0.4028; neighbours 3 W at 2.02–2.09 Å, 2 Ca at 2.20–2.96 Å
O ×1 at 0.6011 0.1712 0.4601; neighbours 3 W at 2.05–2.14 Å, 2 Ca at 2.18–2.66 Å
O ×1 at 0.7681 0.2529 0.0787; neighbours 3 W at 2.06–2.17 Å, 2 Ca at 2.35–2.51 Å
O ×1 at 0.7958 0.2984 0.5875; neighbours 4 W at 2.13–2.36 Å, 1 Ca at 2.67 Å
O ×1 at 0.9108 0.4700 0.2459; neighbours 3 W at 2.00–2.16 Å, 1 Ca at 2.24 Å
O ×1 at 0.4727 0.4590 0.2674; neighbours 3 W at 2.10–2.24 Å, 2 Ca at 2.23–3.11 Å
O ×1 at 0.7366 0.6532 0.3969; neighbours 3 W at 2.04–2.13 Å, 2 Ca at 2.15–2.69 Å
O ×1 at 0.6278 0.8760 0.1434; neighbours 2 W at 1.92 Å, 1 Ca at 2.27 Å
O ×1 at 0.1197 0.8736 0.1254; neighbours 2 W at 1.81–2.10 Å, 1 Ca at 2.54 Å
O ×1 at 0.2751 0.0434 0.2596; neighbours 2 W at 1.97–2.06 Å, 2 Ca at 2.10–2.46 Å
O ×1 at 0.2859 0.2541 0.0605; neighbours 3 W at 2.07–2.21 Å, 2 Ca at 2.34–2.38 Å
Volume 83.6 Å³ per formula unit, formation energy -13.77 eV per formula unit

---

### Ca3W2O7
Space group Cmc2_1 (No. 36), 48 atoms in the conventional cell
Cell: a = 19.573 Å, b = 5.479 Å, c = 5.573 Å
Ca ×4 at 0.5000 0.2625 0.2967; neighbours 9 O at 2.41–3.10 Å
Ca ×8 at 0.6893 0.2631 0.2026; neighbours 6 O at 2.25–2.61 Å
W ×8 at 0.9005 0.2546 0.2471; neighbours 6 O at 1.98–2.03 Å
O ×8 at 0.7006 0.6756 0.2780; neighbours 1 W at 2.03 Å, 3 Ca at 2.25–2.40 Å
O ×8 at 0.6142 0.9578 0.9586; neighbours 2 W at 1.98 Å, 3 Ca at 2.38–2.70 Å
O ×8 at 0.5830 0.4551 0.0408; neighbours 2 W at 2.03 Å, 3 Ca at 2.41–2.62 Å
O ×4 at 0.5000 0.8239 0.2294; neighbours 2 W at 1.99 Å, 3 Ca at 2.43–3.10 Å
Volume 149.4 Å³ per formula unit, formation energy -31.59 eV per formula unit